Crystal structures (calculated, ±0.07 eV/atom)

Mg3Mn4O7
Space group Immm (No. 71), 28 atoms in the conventional cell
Cell: a = 3.058 Å, b = 4.336 Å, c = 21.478 Å
Mg ×2 at 0.5000 0.0000 0.5000; neighbours 6 O at 2.15–2.17 Å
Mg ×4 at 0.5000 0.0000 0.6413; neighbours 6 O at 2.11–2.17 Å
Mn ×4 at 0.0000 0.5000 0.7149; neighbours 6 O at 2.17–2.24 Å
Mn ×4 at 0.0000 0.5000 0.5714; neighbours 6 O at 2.17 Å
O ×4 at 0.0000 0.0000 0.5704; neighbours 4 Mg at 2.15 Å, 2 Mn at 2.17 Å
O ×4 at 0.5000 0.5000 0.7909; neighbours 2 Mg at 2.11 Å, 4 Mn at 2.17–2.24 Å
O ×2 at 0.0000 0.0000 0.0000; neighbours 4 Mn at 2.17 Å, 2 Mg at 2.17 Å
O ×4 at 0.5000 0.5000 0.6433; neighbours 2 Mg at 2.17 Å, 4 Mn at 2.17 Å
Volume 142.4 Å³ per formula unit, formation energy -2.480 eV/atom

PuMnAl
Space group Amm2 (No. 38), 24 atoms in the conventional cell
Cell: a = 8.698 Å, b = 5.463 Å, c = 9.403 Å
Pu ×4 at 0.3085 0.5000 0.8339; neighbours 5 Mn at 3.10–3.20 Å, 7 Al at 3.18–3.20 Å, 4 Pu at 3.33 Å
Pu ×4 at 0.1791 0.5000 0.1683; neighbours 4 Pu at 3.12–3.34 Å, 7 Mn at 3.12–3.18 Å, 5 Al at 3.16–3.22 Å
Mn ×2 at 0.5000 0.5000 0.3314; neighbours 6 Al at 2.67–2.77 Å, 6 Pu at 3.18 Å
Mn ×4 at 0.0000 0.2539 0.9148; neighbours 2 Al at 2.67 Å, 4 Mn at 2.69–2.77 Å, 6 Pu at 3.10–3.15 Å
Mn ×2 at 0.0000 0.5000 0.6662; neighbours 2 Al at 2.66 Å, 4 Mn at 2.70–2.74 Å, 6 Pu at 3.11–3.14 Å
Al ×4 at 0.2465 0.5000 0.4982; neighbours 4 Mn at 2.66–2.71 Å, 2 Al at 2.73 Å, 6 Pu at 3.16–3.22 Å
Al ×4 at 0.5000 0.7458 0.0859; neighbours 2 Mn at 2.67–2.77 Å, 4 Al at 2.69–2.78 Å, 6 Pu at 3.18 Å
Volume 55.9 Å³ per formula unit, formation energy -0.290 eV/atom

Ba4Fe2S4I5
Space group I4/m (No. 87), 30 atoms in the conventional cell
Cell: a = 13.678 Å, c = 5.124 Å
Ba ×8 at 0.0612 0.7512 0.0000; neighbours 3 S at 3.17–3.29 Å, 6 I at 3.50–3.72 Å
Fe ×4 at 0.0000 0.5000 0.7500; neighbours 4 S at 2.25 Å, 2 Fe at 2.56 Å
S ×8 at 0.8968 0.5878 0.0000; neighbours 2 Fe at 2.25 Å, 3 Ba at 3.17–3.29 Å
I ×8 at 0.2970 0.6307 0.0000; neighbours 5 Ba at 3.60–3.72 Å
I ×2 at 0.0000 0.0000 0.0000; neighbours 4 Ba at 3.50 Å
Volume 479.3 Å³ per formula unit, formation energy -1.754 eV/atom

LaNdIr2
Space group Fm-3m (No. 225), 16 atoms in the conventional cell
Cell: a = 7.060 Å
La ×4 at 0.5000 0.0000 0.5000; neighbours 8 Ir at 3.06 Å, 6 Nd at 3.53 Å, 12 La at 4.99 Å
Nd ×4 at 0.0000 0.0000 0.5000; neighbours 8 Ir at 3.06 Å, 6 La at 3.53 Å, 12 Nd at 4.99 Å
Ir ×8 at 0.2500 0.7500 0.2500; neighbours 4 Nd at 3.06 Å, 4 La at 3.06 Å
Volume 88.0 Å³ per formula unit, formation energy -0.491 eV/atom